Relaxed crystal structures (computed, machine-learned potential, ±0.7 kcal/mol per atom)

LiCo2O4
Space group C2/c (No. 15), 28 atoms in the conventional cell
Cell: a = 10.024 Å, b = 5.574 Å, c = 4.821 Å, β = 107.74 °
Li ×4 at 0.0000 0.8376 0.2500
Co ×8 at 0.2508 0.1252 0.2531
O ×8 at 0.1459 0.1200 0.5218
O ×8 at 0.3505 0.1292 0.9837
Volume 64.1 Å³ per formula unit, formation energy -231 kcal/mol

Li5Co7O12
Space group C2 (No. 5), 48 atoms in the conventional cell
Cell: a = 4.889 Å, b = 8.498 Å, c = 9.585 Å, β = 100.31 °
Li ×4 at 0.7550 0.0850 0.2315
Li ×4 at 0.2581 0.4236 0.7683
Li ×2 at 0.0000 0.0844 0.0000
Co ×2 at 0.5000 0.4119 0.5000
Co ×4 at 0.7574 0.2455 0.7593
Co ×2 at 0.5000 0.2537 0.0000
Co ×2 at 0.5000 0.0776 0.5000
Co ×2 at 0.0000 0.4215 0.0000
Co ×2 at 0.0000 0.2451 0.5000
O ×4 at 0.6362 0.4108 0.8848
O ×4 at 0.6247 0.2448 0.3936
O ×4 at 0.6090 0.0894 0.8843
O ×4 at 0.1308 0.4092 0.3933
O ×4 at 0.1330 0.2645 0.8851
O ×4 at 0.1306 0.0801 0.3918
Volume 195.9 Å³ per formula unit, formation energy -895 kcal/mol

Li4CoO4
Space group Pc (No. 7), 72 atoms in the conventional cell
Cell: a = 8.805 Å, b = 9.361 Å, c = 9.112 Å, β = 90.64 °
Li ×2 at 0.8409 0.6273 0.6159
Li ×2 at 0.8506 0.8682 0.1113
Li ×2 at 0.6333 0.3962 0.9009
Li ×2 at 0.6450 0.6060 0.1379
Li ×2 at 0.6192 0.8594 0.6655
Li ×2 at 0.5933 0.6500 0.8657
Li ×2 at 0.4929 0.1531 0.6002
Li ×2 at 0.3493 0.6668 0.3157
Li ×2 at 0.3707 0.1034 0.3665
Li ×2 at 0.3419 0.1335 0.0938
Li ×2 at 0.3296 0.6265 0.8913
Li ×2 at 0.0889 0.1481 0.9244
Li ×2 at 0.1277 0.3758 0.6026
Li ×2 at 0.1002 0.5987 0.3631
Li ×2 at 0.0522 0.1114 0.3184
Li ×2 at 0.1076 0.6271 0.6396
Co ×2 at 0.8697 0.6164 0.8943
Co ×2 at 0.6281 0.1279 0.8808
Co ×2 at 0.3825 0.6004 0.6139
Co ×2 at 0.1489 0.1111 0.6236
O ×2 at 0.9837 0.5033 0.5060
O ×2 at 0.9757 0.7147 0.7651
O ×2 at 0.7447 0.7245 1.0000
O ×2 at 0.7370 0.5238 0.7748
O ×2 at 0.7079 0.0239 0.7497
O ×2 at 0.7158 0.2386 0.0093
O ×2 at 0.5416 0.2624 0.7678
O ×2 at 0.5047 0.9772 0.4905
O ×2 at 0.4907 0.5145 0.9982
O ×2 at 0.4540 0.7408 0.7398
O ×2 at 0.2429 0.7095 0.4960
O ×2 at 0.2473 0.4980 0.7345
O ×2 at 0.2350 0.9805 0.7370
O ×2 at 0.2818 0.2202 0.5242
O ×2 at 0.0422 0.2328 0.7346
O ×2 at 0.0158 0.9741 0.0040
Volume 93.9 Å³ per formula unit, formation energy -351 kcal/mol

LiCo15O16
Space group P1 (No. 1), 32 atoms in the conventional cell
Cell: a = 5.968 Å, b = 6.651 Å, c = 7.890 Å, α = 89.86 °, β = 79.06 °, γ = 77.00 °
Li ×1 at 0.0058 0.9954 0.9853
Co ×1 at 0.2469 0.7553 0.2469
Co ×1 at 0.4990 0.0007 0.0009
Co ×1 at 0.7515 0.7538 0.2477
Co ×1 at 0.1247 0.8764 0.6284
Co ×1 at 0.6243 0.8739 0.6261
Co ×1 at 0.6287 0.3707 0.1236
Co ×1 at 0.1235 0.3739 0.1240
Co ×1 at 0.0007 0.4997 0.4996
Co ×1 at 0.4995 0.4992 0.5002
Co ×1 at 0.3715 0.6284 0.8768
Co ×1 at 0.8763 0.6276 0.8769
Co ×1 at 0.3743 0.1258 0.3764
Co ×1 at 0.8757 0.1241 0.3713
Co ×1 at 0.2483 0.2468 0.7526
Co ×1 at 0.7529 0.2469 0.7533
O ×1 at 0.4314 0.8324 0.4321
O ×1 at 0.5599 0.6874 0.0654
O ×1 at 0.0638 0.6854 0.0662
O ×1 at 0.8098 0.9387 0.8094
O ×1 at 0.9404 0.8119 0.4363
O ×1 at 0.3169 0.9359 0.8113
O ×1 at 0.6879 0.5558 0.6857
O ×1 at 0.3183 0.4174 0.3185
O ×1 at 0.8088 0.4391 0.3145
O ×1 at 0.1900 0.5620 0.6853
O ×1 at 0.2028 0.0721 0.2050
O ×1 at 0.6588 0.0687 0.2050
O ×1 at 0.5519 0.1823 0.5514
O ×1 at 0.0798 0.1840 0.5513
O ×1 at 0.9368 0.3155 0.9362
O ×1 at 0.4388 0.3128 0.9364
Volume 299.4 Å³ per formula unit, formation energy -924 kcal/mol

LiCoPO4
Space group P2_1/c (No. 14), 56 atoms in the conventional cell
Cell: a = 7.706 Å, b = 4.831 Å, c = 16.783 Å, β = 92.92 °
Li ×4 at 0.8867 0.3739 0.2709
Li ×4 at 0.6401 0.7286 0.0091
Co ×4 at 0.0101 0.2701 0.0893
Co ×4 at 0.4826 0.9677 0.3186
P ×4 at 0.7399 0.9571 0.1746
P ×4 at 0.7675 0.2171 0.4317
O ×4 at 0.9202 0.0963 0.1891
O ×4 at 0.8363 0.0847 0.5104
O ×4 at 0.8748 0.1062 0.3637
O ×4 at 0.6805 0.9893 0.0894
O ×4 at 0.7443 0.6579 0.2055
O ×4 at 0.7777 0.5340 0.4305
O ×4 at 0.6089 0.1179 0.2275
O ×4 at 0.5798 0.1022 0.4208
Volume 78.0 Å³ per formula unit, formation energy -362 kcal/mol

LiCo2P2O8
Space group Pca2_1 (No. 29), 52 atoms in the conventional cell
Cell: a = 10.118 Å, b = 4.984 Å, c = 13.424 Å
Li ×4 at 0.7223 0.5681 0.7516
Co ×4 at 0.5334 0.0735 0.7513
Co ×4 at 0.7231 0.5761 0.0001
P ×4 at 0.5309 0.4291 0.3765
P ×4 at 0.7190 0.0726 0.1283
O ×4 at 0.5197 0.1239 0.3580
O ×4 at 0.5377 0.4974 0.9721
O ×4 at 0.5403 0.4370 0.7851
O ×4 at 0.5724 0.0049 0.1465
O ×4 at 0.6762 0.5128 0.3750
O ×4 at 0.7049 0.9551 0.7203
O ×4 at 0.7371 0.9467 0.5320
O ×4 at 0.7432 0.3757 0.1282
Volume 169.2 Å³ per formula unit, formation energy -627 kcal/mol

LiCoPO4
Space group P2_1/c (No. 14), 28 atoms in the conventional cell
Cell: a = 5.106 Å, b = 6.130 Å, c = 10.881 Å, β = 91.01 °
Li ×4 at 0.9704 0.4484 0.2045
Co ×4 at 0.4750 0.3361 0.6042
P ×4 at 0.6035 0.3466 0.8441
O ×4 at 0.7779 0.3153 0.7294
O ×4 at 0.6743 0.8629 0.7077
O ×4 at 0.7075 0.5507 0.9097
O ×4 at 0.6302 0.1487 0.9325
Volume 85.1 Å³ per formula unit, formation energy -362 kcal/mol

Li4Co2P3O12
Space group P2_1/c (No. 14), 84 atoms in the conventional cell
Cell: a = 8.688 Å, b = 8.604 Å, c = 14.674 Å, β = 125.11 °
Li ×4 at 0.7544 0.5869 0.7185
Li ×4 at 0.3570 0.9389 0.2918
Li ×4 at 0.0167 0.2317 0.8234
Li ×4 at 0.3986 0.2529 0.1795
Co ×4 at 0.3521 0.9511 0.1019
Co ×4 at 0.1481 0.5425 0.8961
P ×4 at 0.5485 0.7540 0.4982
P ×4 at 0.9476 0.8959 0.8432
P ×4 at 0.2492 0.6056 0.1438
O ×4 at 0.6105 0.1275 0.5684
O ×4 at 0.4596 0.3291 0.4130
O ×4 at 0.8957 0.4179 0.8287
O ×4 at 0.2356 0.0997 0.1637
O ×4 at 0.7442 0.8348 0.5607
O ×4 at 0.5381 0.6471 0.4119
O ×4 at 0.9654 0.7347 0.8043
O ×4 at 0.3375 0.7665 0.1871
O ×4 at 0.1197 0.9441 0.9524
O ×4 at 0.1547 0.6007 0.0179
O ×4 at 0.9141 0.0218 0.7565
O ×4 at 0.3944 0.4741 0.2024
Volume 224.3 Å³ per formula unit, formation energy -1123 kcal/mol

* * *

Li17Co3O12 polymorphs (±5 kcal/mol)

A) P1, 288.7 Å³ per formula unit, energy above the lowest 0.3 kcal/mol
   Li: 4 O at 1.83–2.17 Å
   Co: 4 O at 1.84–2.02 Å
   O: 5 to 6 Li at 1.83–2.17 Å, 1 Co at 1.84–2.02 Å
B) P2_1, 289.0 Å³ per formula unit, energy above the lowest 0.0 kcal/mol
   Li: 4 O at 1.84–2.17 Å
   Co: 4 O at 1.84–2.03 Å
   O: 5 to 6 Li at 1.84–2.17 Å, 1 Co at 1.84–2.03 Å

* * *

Li5Co8O16 polymorphs (±19 kJ/mol)

1) Pm, 258.1 Å³ per formula unit, relative energy 2.1 kJ/mol; a = 9.651 Å, b = 2.783 Å, c = 10.721 Å, β = 116.3 °
   Li: 5 to 6 O at 1.91–2.45 Å
   Co: 6 O at 1.85–1.93 Å
   O: 3 Co at 1.85–1.93 Å, 1 to 3 Li at 1.91–2.45 Å

2) P1, 257.4 Å³ per formula unit, relative energy 0.0 kJ/mol; a = 5.565 Å, b = 9.638 Å, c = 9.700 Å, α = 86.3 °, β = 82.5 °, γ = 90.0 °
   Li: 5 to 6 O at 1.94–2.46 Å
   Co: 6 O at 1.85–1.93 Å
   O: 3 Co at 1.85–1.93 Å, 1 to 3 Li at 1.94–2.46 Å